## Crystal structure (computed, from a machine-learned potential, ±0.03 eV/atom)

### NaCdAsS3
Space group P2_1/c (No. 14), 24 atoms in the conventional cell
Cell: a = 5.635 Å, b = 16.449 Å, c = 7.947 Å, β = 134.30 °
Na ×4 at 0.7024 0.9262 0.2355; neighbours 6 S at 2.84–3.11 Å
Cd ×4 at 0.2597 0.7493 0.2562; neighbours 6 S at 2.55–3.08 Å
As ×4 at 0.7776 0.6006 0.2677; neighbours 3 S at 2.25–2.28 Å
S ×4 at 0.1274 0.9003 0.1612; neighbours 1 As at 2.25 Å, 1 Cd at 2.55 Å, 2 Na at 2.87–2.89 Å
S ×4 at 0.1374 0.5970 0.2280; neighbours 1 As at 2.26 Å, 1 Cd at 2.57 Å, 3 Na at 2.84–2.93 Å
S ×4 at 0.6867 0.7626 0.7173; neighbours 1 As at 2.28 Å, 4 Cd at 2.64–3.08 Å, 1 Na at 3.11 Å
Volume 131.8 Å³ per formula unit, formation energy -0.756 eV/atom